Relaxed crystal structures (calculated, ±0.7 kcal/mol per atom)

### Ba2YbSbO6
Space group Fm-3m (No. 225), 40 atoms in the conventional cell
Cell: a = 8.333 Å
Ba ×8 at 0.2500 0.2500 0.7500; neighbours 12 O at 2.95 Å
Yb ×4 at 0.5000 0.5000 0.5000; neighbours 6 O at 2.19 Å
Sb ×4 at 0.0000 0.0000 0.0000; neighbours 6 O at 1.98 Å
O ×24 at 0.0000 0.2623 0.5000; neighbours 1 Sb at 1.98 Å, 1 Yb at 2.19 Å, 4 Ba at 2.95 Å
Volume 144.7 Å³ per formula unit, formation energy -694 kcal/mol
Same arrangement of atoms: Rb2NaPrCl6, Rb2CuCeF6, Ba2SrIrO6, K2AgAuF6

### BaZnSb4O8
Space group P-1 (No. 2), 14 atoms in the conventional cell
Cell: a = 5.081 Å, b = 6.835 Å, c = 7.246 Å, α = 106.31 °, β = 90.53 °, γ = 110.27 °
Ba ×1 at 0.0000 0.0000 0.0000; neighbours 10 O at 2.76–2.92 Å
Zn ×1 at 0.0000 0.0000 0.5000; neighbours 6 O at 2.09–2.24 Å
Sb ×2 at 0.3572 0.6996 0.6489; neighbours 3 O at 1.90–2.05 Å
Sb ×2 at 0.6418 0.3037 0.8166; neighbours 3 O at 1.90–2.00 Å
O ×2 at 0.2499 0.2397 0.7571; neighbours 1 Sb at 1.90 Å, 1 Zn at 2.14 Å, 1 Ba at 2.76 Å
O ×2 at 0.6513 0.0068 0.6861; neighbours 2 Sb at 2.00–2.05 Å, 1 Zn at 2.24 Å, 1 Ba at 2.89 Å
O ×2 at 0.0270 0.7668 0.6265; neighbours 1 Sb at 1.90 Å, 1 Zn at 2.09 Å, 1 Ba at 2.76 Å
O ×2 at 0.3913 0.7651 0.9349; neighbours 2 Sb at 1.98 Å, 2 Ba at 2.91 Å
Volume 225.0 Å³ per formula unit, formation energy -557 kcal/mol